Relaxed crystal structures (computed, machine-learned potential, ±0.03 eV/atom)

CdTa6Br16O18
Space group Fd-3m (No. 227), 328 atoms in the conventional cell, origin choice 2
Cell: a = 19.960 Å
Ta ×48 at 0.3750 0.8750 0.7291
Cd ×8 at 0.1250 0.1250 0.1250
Br ×96 at 0.3711 0.7471 0.7471
Br ×32 at 0.2010 0.0490 0.0490
O ×48 at 0.3750 0.8750 0.6441
O ×96 at 0.0616 0.2677 0.2677
Volume 994.1 Å³ per formula unit, formation energy -0.593 eV/atom

Cd4P2Br3
Space group Pa-3 (No. 205), 72 atoms in the conventional cell
Cell: a = 12.346 Å
Cd ×24 at 0.5310 0.4937 0.7531
Cd ×8 at 0.7212 0.7212 0.7212
P ×8 at 0.6052 0.6052 0.6052
P ×8 at 0.9489 0.9489 0.9489
Br ×24 at 0.6877 0.9355 0.7634
Volume 235.2 Å³ per formula unit, formation energy -0.599 eV/atom

Cd2P3Br
Space group C2/c (No. 15), 24 atoms in the conventional cell
Cell: a = 8.058 Å, b = 9.057 Å, c = 7.509 Å, β = 100.49 °
Cd ×8 at 0.2530 0.8517 0.2119
P ×4 at 0.5000 0.8026 0.7500
P ×8 at 0.3844 0.9537 0.5339
Br ×4 at 0.0000 0.1269 0.2500
Volume 134.7 Å³ per formula unit, formation energy -0.390 eV/atom

RbCdBr3
Space group Pnma (No. 62), 20 atoms in the conventional cell
Cell: a = 9.380 Å, b = 4.166 Å, c = 15.483 Å
Rb ×4 at 0.0685 0.7500 0.6737
Cd ×4 at 0.3355 0.7500 0.4432
Br ×4 at 0.2155 0.7500 0.2890
Br ×4 at 0.3318 0.7500 0.0048
Br ×4 at 0.4731 0.7500 0.6022
Volume 151.3 Å³ per formula unit, formation energy -1.472 eV/atom

Rb4CdBr6
Space group R-3c (No. 167), 66 atoms in the conventional cell
Cell: a = 12.869 Å, c = 16.088 Å
Rb ×18 at 0.2899 0.3333 0.0833
Rb ×6 at 0.3333 0.6667 0.4167
Cd ×6 at 0.3333 0.6667 0.1667
Br ×36 at 0.3634 0.8566 0.0669
Volume 384.6 Å³ per formula unit, formation energy -1.775 eV/atom

TlCdBr3
Space group Pnma (No. 62), 20 atoms in the conventional cell
Cell: a = 9.322 Å, b = 4.085 Å, c = 15.201 Å
Tl ×4 at 0.4377 0.7500 0.1764
Cd ×4 at 0.1670 0.7500 0.9429
Br ×4 at 0.0246 0.7500 0.1051
Br ×4 at 0.1646 0.7500 0.5066
Br ×4 at 0.2117 0.2500 0.2845
Volume 144.7 Å³ per formula unit, formation energy -1.004 eV/atom

Ce3Br
Space group Pm-3m (No. 221), 4 atoms in the conventional cell
Cell: a = 4.670 Å
Ce ×3 at 0.0000 0.5000 0.5000
Br ×1 at 0.0000 0.0000 0.0000
Volume 101.8 Å³ per formula unit, formation energy -0.271 eV/atom

Rb2CuCeBr6
Space group Fm-3m (No. 225), 40 atoms in the conventional cell
Cell: a = 11.001 Å
Rb ×8 at 0.2500 0.2500 0.7500
Ce ×4 at 0.0000 0.5000 0.0000
Cu ×4 at 0.0000 0.0000 0.0000
Br ×24 at 0.2404 0.0000 0.0000
Volume 332.8 Å³ per formula unit, formation energy -1.756 eV/atom

Relaxed crystal structures (±3 kJ/mol per atom)

Ce10Ga5Br4
Space group I4/mcm (No. 140), 76 atoms in the conventional cell
Cell: a = 8.024 Å, c = 31.899 Å
Ce ×16 at 0.3330 0.1670 0.2961
Ce ×16 at 0.6709 0.8291 0.4266
Ce ×8 at 0.0000 0.0000 0.1532
Ga ×16 at 0.8770 0.3770 0.1358
Ga ×4 at 0.0000 0.0000 0.2500
Br ×8 at 0.0000 0.0000 0.4442
Br ×8 at 0.6439 0.8561 0.0000
Volume 513.5 Å³ per formula unit, formation energy -1893 kJ/mol

---

K2CeBr5
Space group Pnma (No. 62), 32 atoms in the conventional cell
Cell: a = 13.208 Å, b = 9.128 Å, c = 8.343 Å
K ×8 at 0.1724 0.0051 0.4463
Ce ×4 at 0.4935 0.7500 0.4200
Br ×4 at 0.3168 0.7500 0.6327
Br ×8 at 0.4202 0.0462 0.3299
Br ×4 at 0.4942 0.7500 0.0646
Br ×4 at 0.2103 0.7500 0.1677
Volume 251.5 Å³ per formula unit, formation energy -1665 kJ/mol

---

LaCeSb2S4Br4
Space group P2_1/c (No. 14), 48 atoms in the conventional cell
Cell: a = 8.713 Å, b = 9.100 Å, c = 17.227 Å, β = 104.21 °
La ×4 at 0.3778 0.6325 0.7553
Ce ×4 at 0.8872 0.6372 0.7642
Sb ×4 at 0.2306 0.4547 0.9540
Sb ×4 at 0.7734 0.3450 0.5535
S ×4 at 0.8408 0.3374 0.6973
S ×4 at 0.5740 0.1505 0.5525
S ×4 at 0.9741 0.1514 0.5529
S ×4 at 0.1612 0.4364 0.8098
Br ×4 at 0.5813 0.6299 0.6326
Br ×4 at 0.3367 0.9407 0.6584
Br ×4 at 0.0522 0.6271 0.6271
Br ×4 at 0.6599 0.8275 0.8360
Volume 331.0 Å³ per formula unit, formation energy -1738 kJ/mol